Median bond lengths in relaxed crystals (calculated)

| bond | neighbours | average length, median (Å) | average length, middle 80% (Å) | crystals | example |
| --- | --- | --- | --- | --- | --- |
| Y–F | 8 | 2.27 | 2.25–2.30 | 35 | NaYF4 |
| Zr–F | 8 | 2.12 | 2.10–2.16 | 56 | ZrF4 |
| Cd–F | 8 | 2.31 | 2.30–2.33 | 11 | CdXeB2F10 |